# Crystal structures of BaBi4O7 (calculated, ±8 kJ/mol)

A) Cc, 243.1 Å³ per formula unit, relative energy 0.0 kJ/mol; a = 8.273 Å, b = 10.415 Å, c = 11.287 Å, β = 90.0 °
   Ba: 7 O at 2.62–2.97 Å
   Bi: 3 to 5 O at 2.03–2.91 Å
   O: 2 to 3 Bi at 2.03–2.91 Å, 1 Ba at 2.62–2.97 Å
B) Cm, 238.2 Å³ per formula unit, relative energy 50.8 kJ/mol; a = 14.473 Å, b = 4.379 Å, c = 7.948 Å, β = 108.9 °
   Ba: 7 O at 2.69–3.07 Å
   Bi: 4 to 5 O at 1.99–2.90 Å
   O: 1 to 4 Bi at 1.99–2.90 Å, 0 to 2 Ba at 2.69–3.07 Å

# Crystal structures of BaBiBrO2 (±3 kJ/mol)

1) I4mm, 109.8 Å³ per formula unit, energy above the lowest 51.7 kJ/mol
   Ba: 4 O at 2.58 Å, 4 Br at 3.38 Å
   Bi: 4 O at 2.23 Å
   Br: 4 Ba at 3.38 Å
   O: 2 Bi at 2.23 Å, 2 Ba at 2.58 Å
2) Cmcm, 112.1 Å³ per formula unit, energy above the lowest 0.0 kJ/mol
   Ba: 4 O at 2.65 Å, 4 Br at 3.36–3.48 Å
   Bi: 4 O at 2.19 Å
   Br: 4 Ba at 3.36–3.48 Å
   O: 2 Bi at 2.19 Å, 2 Ba at 2.65 Å

# Crystal structures of BaBr2O (±7 meV/atom)

a) Pnma, 120.6 Å³ per formula unit, energy above the lowest 403 meV/atom; a = 11.426 Å, b = 5.141 Å, c = 8.215 Å
   Ba (0.677, 0.750, 0.365): 2 O at 2.73 Å, 7 Br at 3.24–3.33 Å
   Br (0.390, 0.750, 0.395): 4 Ba at 3.24–3.32 Å
   Br (0.395, 0.750, 0.872): 3 Ba at 3.30–3.33 Å
   O (0.743, 0.750, 0.850): 2 Ba at 2.73 Å
b) Pnma, 109.4 Å³ per formula unit, energy above the lowest 0 meV/atom; a = 9.079 Å, b = 4.555 Å, c = 10.586 Å
   Ba (0.230, 0.250, 0.388): 2 O at 2.60 Å, 4 Br at 3.24–3.34 Å
   Br (0.127, 0.750, 0.601): 4 Ba at 3.24–3.34 Å
   Br (0.060, 0.750, 0.165): 1 O at 1.80 Å
   O (0.364, 0.750, 0.359): 1 Br at 1.80 Å, 2 Ba at 2.60 Å